# Relaxed crystal structure (calculated, ±1.2 kcal/mol per atom)

### KAl2H9P2O13
Space group Pba2 (No. 32), 54 atoms in the conventional cell
Cell: a = 9.252 Å, b = 9.769 Å, c = 5.485 Å
K ×2 at 0.0000 0.0000 0.0034
Al ×4 at 0.6420 0.1085 0.0514
P ×4 at 0.8526 0.3255 0.7999
H ×4 at 0.2623 0.0323 0.4205
H ×4 at 0.2095 0.8769 0.4429
H ×4 at 0.1493 0.2224 0.4005
H ×4 at 0.0147 0.7349 0.3640
H ×2 at 0.5000 0.0000 0.3714
O ×4 at 0.9821 0.6719 0.8181
O ×4 at 0.7131 0.9643 0.8689
O ×4 at 0.7961 0.2141 0.9696
O ×4 at 0.8146 0.2956 0.5326
O ×4 at 0.7702 0.0480 0.3291
O ×4 at 0.5751 0.2567 0.2773
O ×2 at 0.5000 0.0000 0.1966
Volume 247.9 Å³ per formula unit, formation energy −1288 kcal/mol